Crystal structure (calculated, ±0.05 eV per atom)

MgH8C3N2O6
Space group P2_12_12_1 (No. 19), 80 atoms in the conventional cell
Cell: a = 7.339 Å, b = 7.867 Å, c = 13.683 Å
Mg ×4 at 0.7604 0.2193 0.1644
H ×4 at 0.4732 0.9257 0.1912
H ×4 at 0.9868 0.5161 0.2166
H ×4 at 0.4878 0.3305 0.0138
H ×4 at 0.7771 0.0590 0.4787
H ×4 at 0.7891 0.2189 0.3969
H ×4 at 0.5948 0.1874 0.4614
H ×4 at 0.7600 0.4027 0.5366
H ×4 at 0.7710 0.2319 0.6031
C ×4 at 0.4968 0.9827 0.2636
C ×4 at 0.9895 0.4443 0.2852
C ×4 at 0.5082 0.1961 0.9960
N ×4 at 0.7357 0.1820 0.4635
N ×4 at 0.8162 0.2843 0.5396
O ×4 at 0.6101 0.1012 0.2694
O ×4 at 0.4086 0.9249 0.3344
O ×4 at 0.9026 0.3060 0.2871
O ×4 at 0.0782 0.5041 0.3554
O ×4 at 0.6221 0.1150 0.0468
O ×4 at 0.4187 0.1328 0.9273
Volume 197.5 Å³ per formula unit, formation energy -19.50 eV per formula unit

Crystal structures (±1.2 kcal/mol per atom)

### Hg2H12C4NI5
Space group Pbca (No. 61), 192 atoms in the conventional cell
Cell: a = 13.526 Å, b = 17.694 Å, c = 14.363 Å
Hg ×8; neighbours 4 I at 2.66–3.02 Å
Hg ×8; neighbours 4 I at 2.76–2.97 Å
H ×8; neighbours 1 C at 1.09 Å
H ×8; neighbours 1 C at 1.09 Å
H ×8; neighbours 1 C at 1.09 Å
H ×8; neighbours 1 C at 1.09 Å
H ×8; neighbours 1 C at 1.09 Å
H ×8; neighbours 1 C at 1.09 Å
H ×8; neighbours 1 C at 1.09 Å
H ×8; neighbours 1 C at 1.09 Å
H ×8; neighbours 1 C at 1.09 Å
H ×8; neighbours 1 C at 1.09 Å
H ×8; neighbours 1 C at 1.09 Å
H ×8; neighbours 1 C at 1.09 Å
C ×8; neighbours 3 H at 1.09 Å, 1 N at 1.49 Å
C ×8; neighbours 3 H at 1.09 Å, 1 N at 1.49 Å
C ×8; neighbours 3 H at 1.09 Å, 1 N at 1.49 Å
C ×8; neighbours 3 H at 1.09 Å, 1 N at 1.49 Å
I ×8; neighbours 2 Hg at 2.76–3.00 Å
I ×8; neighbours 1 Hg at 2.66 Å
I ×8; neighbours 1 Hg at 2.66 Å
I ×8; neighbours 2 Hg at 2.77–3.02 Å
I ×8; neighbours 2 Hg at 2.76–2.97 Å
N ×8; neighbours 4 C at 1.49 Å
Volume 429.7 Å³ per formula unit, formation energy -141 kcal/mol

### Sm6Nb4Al43
Space group P6_3/mcm (No. 193), 106 atoms in the conventional cell
Cell: a = 11.088 Å, c = 17.874 Å
Sm ×12; neighbours 15 Al at 3.06–3.49 Å, 1 Sm at 3.47 Å, 1 Nb at 3.54 Å
Nb ×2; neighbours 12 Al at 2.71–2.88 Å
Nb ×6; neighbours 10 Al at 2.61–2.75 Å, 2 Sm at 3.54 Å
Al ×12; neighbours 1 Nb at 2.72 Å, 7 Al at 2.75–2.86 Å, 2 Sm at 3.11 Å
Al ×12; neighbours 2 Nb at 2.71 Å, 7 Al at 2.76–2.95 Å, 1 Sm at 3.49 Å
Al ×12; neighbours 6 Al at 2.75–2.86 Å, 4 Sm at 3.13–3.41 Å
Al ×6; neighbours 2 Nb at 2.61 Å, 10 Al at 2.83–2.95 Å
Al ×8; neighbours 9 Al at 2.73–2.85 Å, 3 Sm at 3.26 Å
Al ×12; neighbours 9 Al at 2.75–3.02 Å, 1 Nb at 2.88 Å, 2 Sm at 3.25–3.28 Å
Al ×24; neighbours 6 Al at 2.73–2.91 Å, 1 Nb at 2.75 Å, 2 Sm at 3.06–3.35 Å
Volume 951.5 Å³ per formula unit, formation energy -449 kcal/mol
Same arrangement of atoms: Nd6Ta4Al43, Y6Nb4Al43, Tm6Ta4Al43, Y6Ta4Al43

### KSmH4N4O14
Space group Pna2_1 (No. 33), 96 atoms in the conventional cell
Cell: a = 12.796 Å, b = 11.394 Å, c = 7.797 Å
K ×4; neighbours 10 O at 2.73–3.33 Å
Sm ×4; neighbours 10 O at 2.42–2.57 Å
H ×4; neighbours 1 O at 0.97 Å
H ×4; neighbours 1 O at 0.97 Å
H ×4; neighbours 1 O at 0.97 Å
H ×4; neighbours 1 O at 0.97 Å
N ×4; neighbours 3 O at 1.21–1.27 Å
N ×4; neighbours 3 O at 1.23–1.27 Å
N ×4; neighbours 3 O at 1.22–1.28 Å
N ×4; neighbours 3 O at 1.22–1.26 Å
O ×4; neighbours 2 H at 0.97 Å, 1 Sm at 2.43 Å
O ×4; neighbours 1 N at 1.21 Å, 2 K at 2.86–2.94 Å
O ×4; neighbours 1 N at 1.23 Å, 1 K at 2.94 Å
O ×4; neighbours 1 N at 1.25 Å, 1 Sm at 2.57 Å, 1 K at 3.33 Å
O ×4; neighbours 1 N at 1.27 Å, 1 Sm at 2.48 Å, 1 K at 2.85 Å
O ×4; neighbours 1 N at 1.27 Å, 1 Sm at 2.54 Å
O ×4; neighbours 1 N at 1.26 Å, 1 Sm at 2.52 Å
O ×4; neighbours 1 N at 1.26 Å, 1 Sm at 2.52 Å, 1 K at 2.87 Å
O ×4; neighbours 1 N at 1.27 Å, 1 Sm at 2.51 Å, 1 K at 2.73 Å
O ×4; neighbours 1 N at 1.22 Å, 1 K at 2.73 Å
O ×4; neighbours 1 N at 1.22 Å, 1 K at 2.95 Å
O ×4; neighbours 2 H at 0.97 Å, 1 Sm at 2.42 Å
O ×4; neighbours 1 N at 1.26 Å, 1 Sm at 2.50 Å, 1 K at 2.73 Å
O ×4; neighbours 1 N at 1.28 Å, 1 Sm at 2.49 Å
Volume 284.2 Å³ per formula unit, formation energy -590 kcal/mol

### YbHo3
Space group I4/mmm (No. 139), 8 atoms in the conventional cell
Cell: a = 4.973 Å, c = 9.973 Å
Yb ×2; neighbours 12 Ho at 3.52 Å
Ho ×4; neighbours 8 Ho at 3.52 Å, 4 Yb at 3.52 Å
Ho ×2; neighbours 4 Yb at 3.52 Å, 8 Ho at 3.52 Å
Volume 123.3 Å³ per formula unit, formation energy 7 kcal/mol
Same arrangement of atoms: Ba3Ac, MgSn3, NaTl3, YHo3

### MgFeSbO4
Space group Cm (No. 8), 14 atoms in the conventional cell
Cell: a = 8.689 Å, b = 6.503 Å, c = 3.185 Å, β = 93.12 °
Mg ×2; neighbours 4 O at 1.96–2.00 Å
Fe ×2; neighbours 5 O at 1.95–2.21 Å
Sb ×2; neighbours 5 O at 1.99–2.24 Å
O ×4; neighbours 1 Mg at 2.00 Å, 1 Sb at 2.06 Å, 2 Fe at 2.12–2.21 Å
O ×2; neighbours 1 Fe at 1.95 Å, 2 Sb at 1.99–2.24 Å
O ×2; neighbours 2 Mg at 1.96 Å, 1 Sb at 2.03 Å
Volume 89.9 Å³ per formula unit, formation energy -261 kcal/mol

### La2CoSi3
Space group P-6m2 (No. 187), 6 atoms in the conventional cell
Cell: a = 4.073 Å, c = 8.667 Å
La ×2; neighbours 9 Si at 3.16–3.23 Å, 3 Co at 3.16 Å, 8 La at 4.07–4.43 Å
Co ×1; neighbours 3 Si at 2.35 Å, 6 La at 3.16 Å
Si ×1; neighbours 3 Si at 2.35 Å, 6 La at 3.23 Å
Si ×1; neighbours 3 Co at 2.35 Å, 6 La at 3.16 Å
Si ×1; neighbours 3 Si at 2.35 Å, 6 La at 3.23 Å
Volume 124.5 Å³ per formula unit, formation energy -88 kcal/mol
Same arrangement of atoms: Sr2Al3Ge, Ce2FeSi3

### BaMg6Cr
Space group Pm (No. 6), 16 atoms in the conventional cell
Cell: a = 5.902 Å, b = 4.862 Å, c = 15.404 Å, β = 99.57 °
Ba ×1; neighbours 1 Cr at 3.37 Å, 15 Mg at 3.56–4.26 Å, 2 Ba at 4.86 Å
Ba ×1; neighbours 2 Cr at 3.33–3.38 Å, 14 Mg at 3.46–4.07 Å, 2 Ba at 4.86 Å
Mg ×1; neighbours 8 Mg at 2.98–3.22 Å, 1 Cr at 3.46 Å, 2 Ba at 3.80–4.23 Å
Mg ×1; neighbours 1 Cr at 2.90 Å, 10 Mg at 3.02–3.46 Å, 1 Ba at 3.94 Å
Mg ×1; neighbours 2 Cr at 2.99 Å, 5 Mg at 3.05–3.44 Å, 4 Ba at 4.05–4.17 Å
Mg ×1; neighbours 7 Mg at 2.93–3.37 Å, 2 Cr at 2.93 Å, 2 Ba at 4.14 Å
Mg ×1; neighbours 7 Mg at 2.94–3.15 Å, 2 Ba at 3.56 Å
Mg ×1; neighbours 6 Mg at 3.08–3.47 Å, 4 Ba at 4.06–4.26 Å
Mg ×1; neighbours 2 Cr at 2.78–3.23 Å, 7 Mg at 2.93–3.44 Å, 2 Ba at 3.64–3.93 Å
Mg ×1; neighbours 2 Cr at 2.73–3.44 Å, 7 Mg at 2.99–3.32 Å, 2 Ba at 3.46–3.49 Å
Mg ×1; neighbours 8 Mg at 2.91–3.46 Å, 2 Cr at 3.04 Å, 2 Ba at 3.68 Å
Mg ×1; neighbours 8 Mg at 2.91–3.47 Å, 2 Cr at 2.99 Å, 2 Ba at 4.07 Å
Mg ×1; neighbours 8 Mg at 3.02–3.37 Å, 2 Cr at 3.23 Å, 2 Ba at 3.78 Å
Mg ×1; neighbours 2 Cr at 2.97 Å, 5 Mg at 2.99–3.28 Å, 4 Ba at 3.80–3.85 Å
Cr ×1; neighbours 9 Mg at 2.73–3.23 Å, 1 Ba at 3.37 Å
Cr ×1; neighbours 9 Mg at 2.90–3.46 Å, 2 Ba at 3.33–3.38 Å
Volume 217.9 Å³ per formula unit, formation energy 29 kcal/mol

### Cs4PbI6
Space group R-3c (No. 167), 66 atoms in the conventional cell
Cell: a = 14.360 Å, c = 18.088 Å
Cs ×6; neighbours 6 I at 3.74 Å
Cs ×18; neighbours 8 I at 3.85–3.97 Å
Pb ×6; neighbours 6 I at 3.22 Å
I ×36; neighbours 1 Pb at 3.22 Å, 5 Cs at 3.74–3.97 Å
Volume 538.3 Å³ per formula unit, formation energy -379 kcal/mol
Same arrangement of atoms: K4CdCl6, Sr4PtO6, Rb4CdCl6, Ba4USe6